## Relaxed crystal structures (computed, ±1.2 kcal/mol per atom)

### LiCo2OF5
Space group Cc (No. 9), 72 atoms in the conventional cell
Cell: a = 6.474 Å, b = 6.474 Å, c = 17.891 Å, β = 90.66 °
Li ×4; neighbours 5 F at 1.91–2.02 Å, 1 O at 2.19 Å
Li ×4; neighbours 5 F at 1.91–2.02 Å, 1 O at 2.19 Å
Co ×4; neighbours 1 O at 1.76 Å, 5 F at 1.95–2.01 Å
Co ×4; neighbours 1 O at 1.77 Å, 5 F at 1.95–2.00 Å
Co ×4; neighbours 1 O at 1.76 Å, 5 F at 1.95–2.01 Å
Co ×4; neighbours 1 O at 1.77 Å, 5 F at 1.96–2.00 Å
O ×4; neighbours 2 Co at 1.76 Å, 1 Li at 2.19 Å
O ×4; neighbours 2 Co at 1.76 Å, 1 Li at 2.19 Å
F ×4; neighbours 2 Co at 1.95–1.97 Å, 1 Li at 2.00 Å
F ×4; neighbours 2 Co at 1.95–2.01 Å, 1 Li at 2.00 Å
F ×4; neighbours 2 Co at 1.98 Å, 1 Li at 2.00 Å
F ×4; neighbours 2 Co at 1.99 Å, 1 Li at 2.02 Å
F ×4; neighbours 2 Co at 1.95–1.97 Å, 1 Li at 2.00 Å
F ×4; neighbours 2 Co at 1.96–2.01 Å, 1 Li at 2.00 Å
F ×4; neighbours 1 Li at 1.91 Å, 2 Co at 1.95–1.97 Å
F ×4; neighbours 2 Co at 1.98 Å, 1 Li at 2.00 Å
F ×4; neighbours 1 Li at 1.91 Å, 2 Co at 1.95–1.97 Å
F ×4; neighbours 2 Co at 1.99 Å, 1 Li at 2.02 Å
Volume 93.7 Å³ per formula unit, formation energy -450 kcal/mol

---

### BaH2O2
Space group P1 (No. 1), 40 atoms in the conventional cell
Cell: a = 6.935 Å, b = 7.787 Å, c = 9.181 Å, α = 89.79 °, β = 83.17 °, γ = 89.32 °
Ba ×1; neighbours 8 O at 2.68–3.05 Å
Ba ×1; neighbours 8 O at 2.62–3.10 Å
Ba ×1; neighbours 9 O at 2.75–3.56 Å
Ba ×1; neighbours 9 O at 2.76–3.56 Å
Ba ×1; neighbours 9 O at 2.63–3.58 Å
Ba ×1; neighbours 9 O at 2.67–3.61 Å
Ba ×1; neighbours 9 O at 2.58–3.60 Å
Ba ×1; neighbours 8 O at 2.58–3.33 Å
H ×1; neighbours 1 O at 0.97 Å
H ×1; neighbours 1 O at 0.97 Å
H ×1; neighbours 1 O at 0.97 Å
H ×1; neighbours 1 O at 0.97 Å
H ×1; neighbours 1 O at 0.97 Å
H ×1; neighbours 1 O at 0.97 Å
H ×1; neighbours 1 O at 0.97 Å
H ×1; neighbours 1 O at 0.98 Å
H ×1; neighbours 1 O at 0.97 Å
H ×1; neighbours 1 O at 0.97 Å
H ×1; neighbours 1 O at 0.97 Å
H ×1; neighbours 1 O at 0.97 Å
H ×1; neighbours 1 O at 0.97 Å
H ×1; neighbours 1 O at 0.97 Å
H ×1; neighbours 1 O at 0.97 Å
H ×1; neighbours 1 O at 0.97 Å
O ×1; neighbours 1 H at 0.97 Å, 4 Ba at 2.67–2.82 Å
O ×1; neighbours 1 H at 0.97 Å, 4 Ba at 2.68–2.87 Å
O ×1; neighbours 1 H at 0.97 Å, 4 Ba at 2.62–2.99 Å
O ×1; neighbours 1 H at 0.97 Å, 4 Ba at 2.72–2.96 Å
O ×1; neighbours 1 H at 0.97 Å, 4 Ba at 2.75–2.81 Å
O ×1; neighbours 1 H at 0.97 Å, 4 Ba at 2.75–2.90 Å
O ×1; neighbours 1 H at 0.97 Å, 4 Ba at 2.68–2.87 Å
O ×1; neighbours 1 H at 0.98 Å, 4 Ba at 2.68–2.78 Å
O ×1; neighbours 1 H at 0.97 Å, 5 Ba at 2.72–3.56 Å
O ×1; neighbours 1 H at 0.97 Å, 6 Ba at 2.80–3.60 Å
O ×1; neighbours 1 H at 0.97 Å, 5 Ba at 2.68–3.61 Å
O ×1; neighbours 1 H at 0.97 Å, 5 Ba at 2.71–3.58 Å
O ×1; neighbours 1 H at 0.97 Å, 4 Ba at 2.63–2.90 Å
O ×1; neighbours 1 H at 0.97 Å, 4 Ba at 2.67–3.05 Å
O ×1; neighbours 1 H at 0.97 Å, 4 Ba at 2.58–2.98 Å
O ×1; neighbours 1 H at 0.97 Å, 4 Ba at 2.58–3.05 Å
Volume 61.5 Å³ per formula unit, formation energy -231 kcal/mol